## Crystal structures of MnPd2Zn (calculated, machine-learned potential, ±3 kJ/mol)

1) Fm-3m, 57.4 Å³ per formula unit, relative energy 3.2 kJ/mol; a = 6.122 Å
   Mn (0.000, 0.500, 0.500): 8 Pd at 2.65 Å, 6 Zn at 3.06 Å
   Zn (0.000, 0.000, 0.500): 8 Pd at 2.65 Å, 6 Mn at 3.06 Å
   Pd (0.750, 0.250, 0.250): 4 Zn at 2.65 Å, 4 Mn at 2.65 Å, 6 Pd at 3.06 Å

2) I4/mmm, 57.3 Å³ per formula unit, relative energy 0.0 kJ/mol; a = 4.111 Å, c = 6.779 Å
   Mn (0.000, 0.000, 0.000): 8 Pd at 2.66 Å, 6 Zn at 2.91–3.39 Å
   Zn (0.500, 0.500, 0.000): 8 Pd at 2.66 Å, 6 Mn at 2.91–3.39 Å
   Pd (0.500, 0.000, 0.750): 4 Mn at 2.66 Å, 4 Zn at 2.66 Å, 6 Pd at 2.91–3.39 Å


## Crystal structures of MnPd3

1) R-3m, 58.6 Å³ per formula unit, energy above the lowest 55.7 kJ/mol; a = 2.795 Å, c = 25.966 Å
   Mn (0.000, 0.000, 0.000): 6 Pd at 2.62 Å, 6 Mn at 2.80 Å
   Pd (0.333, 0.667, 0.920): 3 Mn at 2.62 Å, 9 Pd at 2.78–2.80 Å
   Pd (0.667, 0.333, 0.833): 12 Pd at 2.78–2.80 Å
2) P6_3/mmc, 58.6 Å³ per formula unit, energy above the lowest 5.1 kJ/mol; a = 5.500 Å, c = 4.470 Å
   Mn (0.333, 0.667, 0.750): 12 Pd at 2.74 Å
   Pd (0.833, 0.167, 0.750): 4 Mn at 2.74 Å, 8 Pd at 2.74–2.76 Å
3) I4/mmm, 58.4 Å³ per formula unit, energy above the lowest 0.0 kJ/mol; a = 3.889 Å, c = 15.448 Å
   Mn (0.500, 0.500, 0.624): 12 Pd at 2.73–2.75 Å
   Pd (0.500, 0.500, 0.875): 8 Pd at 2.74 Å, 4 Mn at 2.75 Å
   Pd (0.000, 0.500, 0.500): 4 Mn at 2.73 Å, 8 Pd at 2.74 Å
   Pd (0.000, 0.500, 0.750): 8 Pd at 2.74 Å, 4 Mn at 2.75 Å


## Crystal structures of MnPdCuAl (±7 meV/atom)

a) F-43m, 55.5 Å³ per formula unit, energy above the lowest 0 meV/atom; a = 6.054 Å
   Mn (0.500, 0.000, 0.000): 4 Pd at 2.62 Å, 4 Cu at 2.62 Å, 6 Al at 3.03 Å
   Al (0.000, 0.500, 0.500): 4 Pd at 2.62 Å, 4 Cu at 2.62 Å, 6 Mn at 3.03 Å
   Cu (0.750, 0.250, 0.250): 4 Al at 2.62 Å, 4 Mn at 2.62 Å, 6 Pd at 3.03 Å
   Pd (0.750, 0.750, 0.250): 4 Al at 2.62 Å, 4 Mn at 2.62 Å, 6 Cu at 3.03 Å

b) P4mm, 55.7 Å³ per formula unit, energy above the lowest 23 meV/atom; a = 2.988 Å, c = 6.240 Å
   Mn (0.000, 0.000, 0.490): 4 Cu at 2.64 Å, 4 Pd at 2.73 Å, 4 Mn at 2.99 Å, 2 Al at 3.03–3.21 Å
   Al (0.000, 0.000, 0.005): 4 Cu at 2.56 Å, 4 Pd at 2.58 Å, 4 Al at 2.99 Å, 2 Mn at 3.03–3.21 Å
   Cu (0.500, 0.500, 0.237): 4 Al at 2.56 Å, 4 Mn at 2.64 Å, 2 Pd at 2.92–3.32 Å, 4 Cu at 2.99 Å
   Pd (0.500, 0.500, 0.768): 4 Al at 2.58 Å, 4 Mn at 2.73 Å, 2 Cu at 2.92–3.32 Å, 4 Pd at 2.99 Å